## Lowest-energy products of mixtures of solids, 0 K (calculated)

HfSe2 + Ru: no products of lower energy found
Sc2Se3 + NiSe: no products of lower energy found

CrBr3 + Pd: no products of lower energy found
NiO + Bi2O3: no products of lower energy found
CoI2 + Mg -> Co + MgI2   -280 ± 8 kJ/mol
WBr4 + 4 Li -> W + 4 LiBr   -1129 ± 17 kJ/mol
7 TlF + 7 UF6 -> 6 TlF3 + 2 U2F9 + TlU3F13   -733 ± 30 kJ/mol
XeF6 + TiF4: no products of lower energy found
PrBr3 + EuBr3: no products of lower energy found
3 CO2 + 4 In -> 3 C + 2 In2O3   -576 ± 20 kJ/mol
EuCl3 + LaCl3: no products of lower energy found
PaBr5 + CdBr2: no products of lower energy found

Lu2S3 + Pb: no products of lower energy found
Y2Te3 + Dy2Te3: no products of lower energy found